Crystal structures (calculated, ±0.05 eV per atom)

ZnMo2Se4
Space group P3m1 (No. 156), 7 atoms in the conventional cell
Cell: a = 3.254 Å, c = 15.679 Å
Zn ×1 at 0.0000 0.0000 0.4858
Mo ×1 at 0.0000 0.0000 0.1992
Mo ×1 at 0.3333 0.6667 0.7863
Se ×1 at 0.0000 0.0000 0.8931
Se ×1 at 0.3333 0.6667 0.0926
Se ×1 at 0.3333 0.6667 0.3066
Se ×1 at 0.0000 0.0000 0.6794
Volume 143.8 Å³ per formula unit, formation energy -3.77 eV per formula unit

Mo5Si3
Space group P6_3/mcm (No. 193), 16 atoms in the conventional cell
Cell: a = 7.249 Å, c = 5.044 Å
Si ×6 at 0.3942 0.3942 0.2500
Mo ×4 at 0.6667 0.3333 0.5000
Mo ×6 at 0.7596 0.7596 0.2500
Volume 114.8 Å³ per formula unit, formation energy -2.29 eV per formula unit
Same arrangement of atoms: Tm5Tl3, Pr5Bi3, Lu5Ga3, Sm5Si3

MoSi2
Space group P6_222 (No. 180), 9 atoms in the conventional cell
Cell: a = 4.588 Å, c = 6.558 Å
Si ×6 at 0.1640 0.8360 0.8333
Mo ×3 at 0.5000 0.0000 0.5000
Volume 39.8 Å³ per formula unit, formation energy -1.31 eV per formula unit
Same arrangement of atoms: WSi2, TaSi2, NbSi2, NbGe2

MoSi3
Space group Cc (No. 9), 16 atoms in the conventional cell
Cell: a = 5.812 Å, b = 8.541 Å, c = 5.027 Å, β = 115.30 °
Si ×4 at 0.7523 0.0184 0.6513
Si ×4 at 0.2336 0.0347 0.8227
Si ×4 at 0.5334 0.2831 0.7774
Mo ×4 at 0.4804 0.2005 0.2488
Volume 56.4 Å³ per formula unit, formation energy -0.05 eV per formula unit

Tb2Mo3Si4
Space group P2_1/c (No. 14), 18 atoms in the conventional cell
Cell: a = 6.841 Å, b = 6.878 Å, c = 6.732 Å, β = 109.18 °
Tb ×4 at 0.1899 0.6689 0.0613
Si ×4 at 0.0901 0.4555 0.3689
Si ×4 at 0.5033 0.8684 0.3707
Mo ×2 at 0.5000 0.5000 0.5000
Mo ×4 at 0.2500 0.1644 0.2498
Volume 149.6 Å³ per formula unit, formation energy -6.07 eV per formula unit

TiMo2Si6
Space group C222 (No. 21), 18 atoms in the conventional cell
Cell: a = 4.666 Å, b = 8.041 Å, c = 6.464 Å
Ti ×2 at 0.0000 0.0000 0.0000
Si ×4 at 0.0000 0.3430 0.0000
Si ×8 at 0.7442 0.0828 0.6680
Mo ×4 at 0.7500 0.7500 0.6680
Volume 121.3 Å³ per formula unit, formation energy -4.19 eV per formula unit

Ti3Mo2Si3
Space group Amm2 (No. 38), 32 atoms in the conventional cell
Cell: a = 5.041 Å, b = 12.595 Å, c = 7.402 Å
Ti ×4 at 0.0000 0.3847 0.6142
Ti ×8 at 0.2501 0.1668 0.5015
Si ×2 at 0.5000 0.0000 0.6137
Si ×4 at 0.5000 0.8057 0.1954
Si ×2 at 0.0000 0.0000 0.3981
Si ×4 at 0.0000 0.1989 0.8005
Mo ×2 at 0.5000 0.0000 0.2664
Mo ×4 at 0.5000 0.6301 0.3726
Mo ×2 at 0.0000 0.0000 0.7501
Volume 117.5 Å³ per formula unit, formation energy -4.71 eV per formula unit

Ti2MoSi6
Space group C222 (No. 21), 18 atoms in the conventional cell
Cell: a = 4.680 Å, b = 8.132 Å, c = 6.479 Å
Ti ×4 at 0.7500 0.2500 0.6662
Si ×4 at 0.5000 0.3345 0.0000
Si ×8 at 0.2375 0.0799 0.6671
Mo ×2 at 0.5000 0.0000 0.0000
Volume 123.3 Å³ per formula unit, formation energy -4.43 eV per formula unit